Relaxed crystal structure (computed, machine-learned potential, ±1.2 kcal/mol per atom)

Mg6CrZn
Space group Amm2 (No. 38), 16 atoms in the conventional cell
Cell: a = 4.908 Å, b = 6.189 Å, c = 10.675 Å
Mg ×4; neighbours 2 Zn at 2.94–3.23 Å, 2 Cr at 3.01 Å, 8 Mg at 3.01–3.18 Å
Mg ×2; neighbours 10 Mg at 3.04–3.11 Å, 2 Zn at 3.10 Å
Mg ×4; neighbours 8 Mg at 3.01–3.18 Å, 2 Cr at 3.01–3.16 Å, 2 Zn at 3.03 Å
Mg ×2; neighbours 10 Mg at 3.04–3.09 Å, 2 Cr at 3.09 Å
Zn ×2; neighbours 10 Mg at 2.94–3.23 Å, 2 Cr at 2.97 Å
Cr ×2; neighbours 2 Zn at 2.97 Å, 10 Mg at 3.01–3.16 Å
Volume 162.1 Å³ per formula unit, formation energy 22 kcal/mol